# Relaxed crystal structures (computed, ±0.03 eV per atom)

### K2P2O5F2
Space group C2/c (No. 15), 44 atoms in the conventional cell
Cell: a = 12.501 Å, b = 7.466 Å, c = 7.178 Å, β = 91.99 °
K ×8 at 0.8596 0.3638 0.1319; neighbours 6 O at 2.69–2.93 Å, 2 F at 2.90–3.13 Å
P ×8 at 0.9017 0.8040 0.1390; neighbours 3 O at 1.48–1.60 Å, 1 F at 1.56 Å
O ×8 at 0.9389 0.7008 0.9782; neighbours 1 P at 1.48 Å, 3 K at 2.69–2.93 Å
O ×4 at 0.0000 0.1028 0.7500; neighbours 2 P at 1.60 Å
O ×8 at 0.1715 0.7171 0.2310; neighbours 1 P at 1.48 Å, 3 K at 2.69–2.85 Å
F ×8 at 0.3475 0.4807 0.0670; neighbours 1 P at 1.56 Å, 2 K at 2.90–3.13 Å
Volume 167.4 Å³ per formula unit, formation energy -29.53 eV per formula unit

### K3V2P2O8F3
Space group Cmcm (No. 63), 72 atoms in the conventional cell
Cell: a = 11.485 Å, b = 9.043 Å, c = 9.108 Å
K ×4 at 0.5000 0.4690 0.2500; neighbours 3 F at 2.62–2.67 Å, 4 O at 2.64 Å
K ×8 at 0.5000 0.8167 0.9521; neighbours 3 F at 2.58–2.75 Å, 6 O at 2.60–3.25 Å
V ×8 at 0.6819 0.7562 0.2500; neighbours 2 F at 1.95–2.09 Å, 4 O at 1.95–2.02 Å
P ×8 at 0.2601 0.5000 0.0000; neighbours 4 O at 1.53 Å
O ×16 at 0.1790 0.4102 0.4006; neighbours 1 P at 1.53 Å, 1 V at 1.95 Å, 2 K at 2.60–3.25 Å
O ×16 at 0.3389 0.3977 0.5914; neighbours 1 P at 1.54 Å, 1 V at 2.02 Å, 2 K at 2.64–2.97 Å
F ×4 at 0.5000 0.7645 0.2500; neighbours 2 V at 2.09 Å, 3 K at 2.67–2.75 Å
F ×8 at 0.6483 0.7511 0.7500; neighbours 1 V at 1.95 Å, 3 K at 2.58–2.62 Å
Volume 236.5 Å³ per formula unit, formation energy -50.18 eV per formula unit